## Crystal structures (computed, from a machine-learned potential, ±0.03 eV per atom)

Cu9V4Cl2O18
Space group P-1 (No. 2), 33 atoms in the conventional cell
Cell: a = 6.433 Å, b = 8.264 Å, c = 9.167 Å, α = 105.14 °, β = 96.23 °, γ = 107.62 °
V ×2 at 0.1117 0.5850 0.3502
V ×2 at 0.6750 0.7459 0.1478
Cu ×2 at 0.8589 0.2815 0.9768
Cu ×2 at 0.5848 0.4562 0.3587
Cu ×2 at 0.8259 0.1670 0.3123
Cu ×1 at 0.5000 0.0000 0.0000
Cu ×1 at 0.0000 0.0000 0.0000
Cu ×1 at 0.0000 0.0000 0.5000
Cl ×2 at 0.3535 0.1281 0.2759
O ×2 at 0.6072 0.5567 0.1903
O ×2 at 0.8652 0.4133 0.3427
O ×2 at 0.6566 0.4617 0.5810
O ×2 at 0.9102 0.2173 0.5382
O ×2 at 0.8899 0.4155 0.8313
O ×2 at 0.1289 0.2356 0.9672
O ×2 at 0.8079 0.1123 0.0953
O ×2 at 0.5474 0.2248 0.9494
O ×2 at 0.7888 0.9276 0.3166
Volume 438.9 Å³ per formula unit, formation energy -48.61 eV per formula unit

---

Cu6YClO8
Space group I4/mmm (No. 139), 32 atoms in the conventional cell
Cell: a = 6.473 Å, c = 9.191 Å
Y ×2 at 0.5000 0.5000 0.5000
Cu ×4 at 0.0000 0.5000 0.0000
Cu ×8 at 0.7500 0.7500 0.2500
Cl ×2 at 0.0000 0.0000 0.5000
O ×16 at 0.5000 0.7928 0.3597
Volume 192.6 Å³ per formula unit, formation energy -20.78 eV per formula unit
Same arrangement of atoms: Cu6InClO8

---

ZnCu3Cl2O6
Space group P-1 (No. 2), 12 atoms in the conventional cell
Cell: a = 5.122 Å, b = 5.826 Å, c = 6.471 Å, α = 112.18 °, β = 92.49 °, γ = 91.87 °
Zn ×1 at 0.0000 0.0000 0.0000
Cu ×1 at 0.0000 0.5000 0.0000
Cu ×1 at 0.0000 0.0000 0.5000
Cu ×1 at 0.0000 0.5000 0.5000
Cl ×2 at 0.5134 0.2933 0.6438
O ×2 at 0.9410 0.8160 0.1930
O ×2 at 0.2459 0.7564 0.5350
O ×2 at 0.0265 0.3530 0.2034
Volume 178.4 Å³ per formula unit, formation energy -6.13 eV per formula unit

---

Cu7P12S9Cl7
Space group P6_3mc (No. 186), 70 atoms in the conventional cell
Cell: a = 16.545 Å, c = 6.096 Å
Cu ×6 at 0.9219 0.8437 0.0137
Cu ×6 at 0.5443 0.0887 0.5559
Cu ×2 at 0.6667 0.3333 0.9633
P ×12 at 0.6932 0.1679 0.4091
P ×6 at 0.4799 0.7400 0.6132
P ×6 at 0.1485 0.2970 0.6428
S ×12 at 0.0697 0.7329 0.8375
S ×6 at 0.7979 0.5958 0.9082
Cl ×6 at 0.9244 0.0756 0.6323
Cl ×2 at 0.3333 0.6667 0.0905
Cl ×6 at 0.4675 0.5325 0.4281
Volume 722.6 Å³ per formula unit, formation energy -15.32 eV per formula unit

---

CuP4Se3Cl
Space group P2_1/c (No. 14), 36 atoms in the conventional cell
Cell: a = 12.309 Å, b = 11.118 Å, c = 6.353 Å, β = 101.00 °
Cu ×4 at 0.5164 0.6441 0.2310
P ×4 at 0.0894 0.4636 0.2245
P ×4 at 0.3539 0.5698 0.2920
P ×4 at 0.2771 0.6474 0.5530
P ×4 at 0.3389 0.4564 0.5693
Se ×4 at 0.1921 0.3385 0.4606
Se ×4 at 0.2151 0.5171 0.0266
Se ×4 at 0.0943 0.6314 0.4286
Cl ×4 at 0.5271 0.8369 0.3767
Volume 213.4 Å³ per formula unit, formation energy -2.12 eV per formula unit

---

Rb2CuPrCl6
Space group Fm-3m (No. 225), 40 atoms in the conventional cell
Cell: a = 10.423 Å
Rb ×8 at 0.7500 0.7500 0.7500
Pr ×4 at 0.5000 0.0000 0.0000
Cu ×4 at 0.0000 0.5000 0.5000
Cl ×24 at 0.2416 0.0000 0.0000
Volume 283.1 Å³ per formula unit, formation energy -20.96 eV per formula unit
Same arrangement of atoms: K2NaTlF6, K2HgSbBr6, Cs2NaNdCl6, Rb2NaInBr6